Crystal structures (calculated, machine-learned potential, ±0.7 kcal/mol per atom)

### SiO4
Space group P1 (No. 1), 15 atoms in the conventional cell
Cell: a = 4.538 Å, b = 5.001 Å, c = 9.755 Å, α = 87.56 °, β = 79.00 °, γ = 67.08 °
Si ×1 at 0.9527 0.3820 0.6688; neighbours 4 O at 1.57–1.77 Å, 1 Si at 2.37 Å
Si ×1 at 0.6878 0.6744 0.0132; neighbours 4 O at 1.52–1.77 Å
Si ×1 at 0.9241 0.9890 0.5520; neighbours 5 O at 1.60–1.84 Å, 1 Si at 2.37 Å
O ×1 at 0.1142 0.8442 0.3722; neighbours 1 O at 1.38 Å, 1 Si at 1.84 Å
O ×1 at 0.0446 0.3470 0.8382; neighbours 2 O at 1.47 Å, 1 Si at 1.77 Å
O ×1 at 0.6577 0.2853 0.6512; neighbours 2 Si at 1.63–1.70 Å
O ×1 at 0.3659 0.9213 0.0024; neighbours 1 Si at 1.52 Å
O ×1 at 0.9195 0.6962 0.6238; neighbours 2 Si at 1.57–1.60 Å
O ×1 at 0.2349 0.3225 0.2715; neighbours 1 O at 1.20 Å
O ×1 at 0.1826 0.4060 0.1578; neighbours 1 O at 1.20 Å
O ×1 at 0.7820 0.6213 0.1692; neighbours 1 Si at 1.64 Å
O ×1 at 0.7492 0.3441 0.9307; neighbours 1 O at 1.47 Å, 1 Si at 1.77 Å
O ×1 at 0.7922 0.0336 0.3971; neighbours 1 O at 1.38 Å, 1 Si at 1.70 Å
O ×1 at 0.2183 0.0924 0.5782; neighbours 2 Si at 1.64–1.67 Å
O ×1 at 0.0478 0.6174 0.8903; neighbours 1 O at 1.47 Å, 1 Si at 1.76 Å
Volume 66.7 Å³ per formula unit, formation energy -136 kcal/mol

### Fe7As6O24
Space group P-1 (No. 2), 37 atoms in the conventional cell
Cell: a = 6.574 Å, b = 8.056 Å, c = 9.587 Å, α = 104.55 °, β = 108.18 °, γ = 101.68 °
Fe ×2 at 0.0467 0.2201 0.0233; neighbours 6 O at 1.89–2.17 Å
Fe ×2 at 0.2764 0.3058 0.7836; neighbours 5 O at 1.98–2.11 Å
Fe ×2 at 0.6171 0.0462 0.3863; neighbours 6 O at 1.87–2.08 Å
Fe ×1 at 0.0000 0.5000 0.5000; neighbours 6 O at 2.00–2.28 Å
As ×2 at 0.0967 0.0965 0.3347; neighbours 4 O at 1.64–1.70 Å
As ×2 at 0.2318 0.6489 0.2728; neighbours 4 O at 1.65–1.70 Å
As ×2 at 0.6037 0.2682 0.1247; neighbours 4 O at 1.66–1.69 Å
O ×2 at 0.0099 0.6952 0.1599; neighbours 1 As at 1.70 Å, 2 Fe at 2.00–2.11 Å
O ×2 at 0.0630 0.0483 0.1448; neighbours 1 As at 1.70 Å, 2 Fe at 2.02–2.17 Å
O ×2 at 0.1299 0.0371 0.6549; neighbours 1 As at 1.70 Å, 2 Fe at 2.02–2.05 Å
O ×2 at 0.1312 0.3064 0.4297; neighbours 1 As at 1.64 Å, 1 Fe at 2.00 Å
O ×2 at 0.2134 0.4348 0.2020; neighbours 1 As at 1.65 Å, 1 Fe at 1.92 Å
O ×2 at 0.2281 0.6999 0.4555; neighbours 1 As at 1.70 Å, 2 Fe at 2.04–2.19 Å
O ×2 at 0.3208 0.0294 0.4161; neighbours 1 As at 1.70 Å, 2 Fe at 2.04–2.08 Å
O ×2 at 0.5244 0.2270 0.7209; neighbours 1 As at 1.68 Å, 2 Fe at 2.05 Å
O ×2 at 0.5517 0.1185 0.2109; neighbours 1 As at 1.66 Å, 1 Fe at 1.87 Å
O ×2 at 0.6442 0.7369 0.0037; neighbours 1 As at 1.69 Å, 2 Fe at 2.08–2.10 Å
O ×2 at 0.7389 0.4719 0.2662; neighbours 1 As at 1.69 Å, 2 Fe at 1.98–2.28 Å
O ×2 at 0.7583 0.2231 0.0213; neighbours 1 As at 1.66 Å, 1 Fe at 1.89 Å
Volume 444.6 Å³ per formula unit, formation energy -1354 kcal/mol